# Mixtures of solids and their lowest-energy products at 0 K (computed)

Nd2Te3 + Pr2Te3: no products of lower energy found

Ta2O5 + Rh: no products of lower energy found

XeF6 + NiF2: no products of lower energy found


Nd2Te3 + 3 Sr = 2 Nd + 3 SrTe   -339 ± 30 kJ/mol
3 FeS + 2 Tb = 3 Fe + Tb2S3   -887 ± 30 kJ/mol
SbBr3 + RhBr3: no products of lower energy found


Nd2Te3 + Gd -> GdTe + 2 NdTe   -30 ± 5 kcal/mol
2 Ga2Se3 + 5 Ru -> 2 RuGa2 + 3 RuSe2   -13 ± 13 kcal/mol
3 CeO2 + 4 Lu -> 3 Ce + 2 Lu2O3   -125 ± 6 kcal/mol
SiCl4 + CsCl: no products of lower energy found


Nd2Te3 + MoTe2: no products of lower energy found
Nd2O3 + 2 Gd -> 2 Nd + Gd2O3   -33 ± 13 kJ/mol
Y2O3 + Pb: no products of lower energy found


# Reactions of solids, 0 K

2 Nd2Te3 + 3 ZrBr4 = 4 NdBr3 + 3 ZrTe2
Formation energies (eV): Nd2Te3 -8.615; ZrBr4 -7.223; NdBr3 -8.723; ZrTe2 -3.079.
ΔE = 4×(-8.723) + 3×(-3.079) − 2×(-8.615) − 3×(-7.223) ≈ -5.23 ± 0.8 eV

3 Ag2O + 2 NdI3 = 6 AgI + Nd2O3
Formation energies (eV): Ag2O -0.361; NdI3 -6.155; AgI -0.646; Nd2O3 -18.724.
ΔE = 6×(-0.646) + 1×(-18.724) − 3×(-0.361) − 2×(-6.155) ≈ -9.21 ± 0.3 eV

3 K2S + La2Te3 = 3 K2Te + La2S3
Formation energies (eV): K2S -3.761; La2Te3 -9.143; K2Te -3.557; La2S3 -12.452.
ΔE = 3×(-3.557) + 1×(-12.452) − 3×(-3.761) − 1×(-9.143) ≈ -2.70 ± 0.4 eV

K2Te + ZnS = K2S + ZnTe
Formation energies (eV): K2Te -3.5568; ZnS -2.0930; K2S -3.7610; ZnTe -1.2143.
ΔE = 1×(-3.7610) + 1×(-1.2143) − 1×(-3.5568) − 1×(-2.0930) ≈ 0.67 ± 0.15 eV

6 NaF + Sc2Te3 = 3 Na2Te + 2 ScF3
Formation energies (eV): NaF -5.973; Sc2Te3 -7.156; Na2Te -3.332; ScF3 -17.129.
ΔE = 3×(-3.332) + 2×(-17.129) − 6×(-5.973) − 1×(-7.156) ≈ -1.26 ± 0.5 eV

Na2Se + ZnTe = Na2Te + ZnSe
Formation energies (eV): Na2Se -3.805; ZnTe -1.214; Na2Te -3.332; ZnSe -1.846.
ΔE = 1×(-3.332) + 1×(-1.846) − 1×(-3.805) − 1×(-1.214) ≈ -0.16 ± 0.15 eV


# Mixtures of solids and their lowest-energy products at 0 K

Nd2Te3 + HgTe: no products of lower energy found
SnBr2 + BiBr3: no products of lower energy found
SrSe + Re: no products of lower energy found
As2O3 + 2 Re2O7 ⟶ As2O5 + 4 ReO3   -1.09 ± 0.4 eV
AuBr3 + HgBr2: no products of lower energy found
EuF3 + XeF6: no products of lower energy found
BeF2 + VF5: no products of lower energy found
3 Np2O5 + 10 Lu ⟶ 6 Np + 5 Lu2O3   -31.73 ± 0.6 eV


# Crystal structures of MgCuNdW2O8 (±2 kcal/mol)

a) P1, 164.5 Å³ per formula unit, relative energy 0.0 kcal/mol; a = 5.027 Å, b = 6.096 Å, c = 6.125 Å, α = 103.1 °, β = 93.1 °, γ = 114.2 °
   Nd: 7 O at 2.30–3.29 Å
   Mg: 6 O at 1.97–2.23 Å
   Cu: 2 O at 1.88–1.93 Å
   W: 6 O at 1.79–2.12 Å, 1 W at 2.67 Å
   O: 0 to 1 Mg at 1.97–2.23 Å, 1 to 2 W at 1.79–2.12 Å, 0 to 2 Nd at 2.30–3.29 Å, 0 to 1 Cu at 1.88–1.93 Å

b) P1, 167.2 Å³ per formula unit, relative energy 13.2 kcal/mol; a = 5.147 Å, b = 5.887 Å, c = 6.114 Å, α = 70.5 °, β = 86.6 °, γ = 73.3 °
   Nd: 6 O at 2.30–2.54 Å
   Mg: 5 O at 1.94–2.08 Å
   Cu: 3 O at 1.88–2.05 Å
   W: 6 O at 1.76–2.16 Å, 1 W at 2.67 Å
   O: 1 to 2 W at 1.76–2.16 Å, 0 to 1 Nd at 2.30–2.54 Å, 0 to 1 Cu at 1.88–2.05 Å, 0 to 1 Mg at 1.94–2.08 Å

c) P1, 158.7 Å³ per formula unit, relative energy 7.3 kcal/mol; a = 5.307 Å, b = 5.838 Å, c = 6.131 Å, α = 108.6 °, β = 90.7 °, γ = 116.4 °
   Nd: 6 O at 2.28–2.48 Å
   Mg: 6 O at 2.07–2.25 Å
   Cu: 3 O at 1.89–2.14 Å
   W: 6 O at 1.81–2.17 Å
   O: 1 to 2 W at 1.81–2.17 Å, 0 to 1 Mg at 2.07–2.25 Å, 0 to 1 Nd at 2.28–2.48 Å, 0 to 1 Cu at 1.89–2.14 Å


# Crystal structures of NaSrNdWO6 (±7 meV/atom)

1) F-43m, 126.9 Å³ per formula unit, energy above the lowest 130 meV/atom; a = 7.978 Å
   Na: 6 O at 2.10 Å
   Sr: 12 O at 2.82 Å
   Nd: 12 O at 2.82 Å
   W: 6 O at 1.89 Å
   O: 1 W at 1.89 Å, 1 Na at 2.10 Å, 2 Sr at 2.82 Å, 2 Nd at 2.82 Å
2) F-43m, 146.4 Å³ per formula unit, energy above the lowest 76 meV/atom; a = 8.366 Å
   Na: 12 O at 2.96 Å
   Sr: 12 O at 2.96 Å
   Nd: 6 O at 2.27 Å
   W: 6 O at 1.91 Å
   O: 1 W at 1.91 Å, 1 Nd at 2.27 Å, 2 Sr at 2.96 Å, 2 Na at 2.96 Å
3) Pnnn, 138.2 Å³ per formula unit, energy above the lowest 0 meV/atom; a = 8.132 Å, b = 8.231 Å, c = 8.258 Å
   Na: 4 O at 2.35–2.47 Å
   Sr: 8 to 12 O at 2.57–3.17 Å
   Nd: 6 O at 2.29–2.33 Å
   W: 6 O at 1.91–1.94 Å
   O: 1 W at 1.91–1.94 Å, 1 Nd at 2.29–2.33 Å, 0 to 1 Na at 2.35–2.47 Å, 1 to 2 Sr at 2.57–3.17 Å


# Crystal structures of KSrNdWO6 (±1.5 kcal/mol)

1) P4_2, 144.8 Å³ per formula unit, relative energy 0.0 kcal/mol; a = 8.365 Å, c = 8.280 Å
   K: 12 O at 2.71–3.24 Å
   Sr: 8 O at 2.48–2.82 Å
   Nd: 6 O at 2.25–2.39 Å
   W: 6 O at 1.89–1.96 Å
   O: 1 W at 1.89–1.96 Å, 1 Nd at 2.25–2.39 Å, 1 to 2 Sr at 2.48–2.82 Å, 2 K at 2.71–3.24 Å
2) F-43m, 148.0 Å³ per formula unit, relative energy 9.1 kcal/mol; a = 8.397 Å
   K: 12 O at 2.97 Å
   Sr: 12 O at 2.97 Å
   Nd: 6 O at 2.28 Å
   W: 6 O at 1.91 Å
   O: 1 W at 1.91 Å, 1 Nd at 2.28 Å, 2 K at 2.97 Å, 2 Sr at 2.97 Å


# Crystal structures of NaNdMnWO6 (±7 meV/atom)

A) P2_1, 121.3 Å³ per formula unit, energy above the lowest 0 meV/atom; a = 5.474 Å, b = 5.579 Å, c = 7.942 Å, β = 90.3 °
   Na: 8 O at 2.32–2.93 Å
   Nd: 10 O at 2.33–3.29 Å
   Mn: 6 O at 2.12–2.21 Å
   W: 6 O at 1.82–2.09 Å
   O: 1 W at 1.82–2.09 Å, 1 Mn at 2.12–2.21 Å, 0 to 2 Na at 2.32–2.93 Å, 0 to 4 Nd at 2.33–3.29 Å

B) F-43m, 122.6 Å³ per formula unit, energy above the lowest 185 meV/atom; a = 7.887 Å
   Na: 12 O at 2.79 Å
   Nd: 12 O at 2.79 Å
   Mn: 6 O at 2.05 Å
   W: 6 O at 1.89 Å
   O: 1 W at 1.89 Å, 1 Mn at 2.05 Å, 2 Nd at 2.79 Å, 2 Na at 2.79 Å